# Crystal structure (calculated, from a machine-learned potential, ±0.05 eV per atom)

### BaCu2H2P2O9
Space group P2_12_12_1 (No. 19), 64 atoms in the conventional cell
Cell: a = 5.148 Å, b = 9.688 Å, c = 14.452 Å
Ba ×4 at 0.4963 0.5206 0.0364; neighbours 11 O at 2.70–3.23 Å
Cu ×4 at 0.4781 0.2493 0.2395; neighbours 5 O at 1.91–2.42 Å
Cu ×4 at 0.8973 0.0117 0.2199; neighbours 5 O at 1.92–2.25 Å
P ×4 at 0.9799 0.3020 0.1223; neighbours 4 O at 1.51–1.59 Å
P ×4 at 0.9833 0.2223 0.3682; neighbours 4 O at 1.50–1.58 Å
H ×4 at 0.3591 0.9800 0.1486; neighbours 1 O at 0.97 Å
H ×4 at 0.5165 0.0797 0.0866; neighbours 1 O at 0.98 Å
O ×4 at 0.7132 0.3468 0.1605; neighbours 1 P at 1.54 Å, 1 Cu at 1.91 Å, 1 Ba at 2.70 Å
O ×4 at 0.0065 0.1450 0.1239; neighbours 1 P at 1.53 Å, 1 Cu at 1.98 Å, 1 Ba at 2.82 Å
O ×4 at 0.0213 0.3630 0.0275; neighbours 1 P at 1.51 Å, 2 Ba at 2.89–3.11 Å
O ×4 at 0.1941 0.3650 0.1890; neighbours 1 P at 1.59 Å, 2 Cu at 1.98 Å, 1 Ba at 3.09 Å
O ×4 at 0.7701 0.1531 0.3049; neighbours 1 P at 1.58 Å, 2 Cu at 1.95–2.01 Å, 1 Ba at 2.96 Å
O ×4 at 0.2488 0.1759 0.3310; neighbours 1 P at 1.54 Å, 1 Cu at 1.91 Å, 1 Ba at 2.77 Å
O ×4 at 0.9427 0.3797 0.3607; neighbours 1 P at 1.54 Å, 1 Cu at 1.92 Å, 1 Ba at 2.74 Å
O ×4 at 0.9486 0.1763 0.4665; neighbours 1 P at 1.50 Å, 3 Ba at 2.74–3.23 Å
O ×4 at 0.5109 0.0398 0.1490; neighbours 2 H at 0.97 Å, 2 Cu at 2.25–2.42 Å
Volume 180.2 Å³ per formula unit, formation energy -33.66 eV per formula unit